Relaxed crystal structures (computed, machine-learned potential, ±3 kJ/mol per atom)

### TiI2
Space group P-3m1 (No. 164), 3 atoms in the conventional cell
Cell: a = 4.120 Å, c = 6.758 Å
Ti ×1 at 0.0000 0.0000 0.5000; neighbours 6 I at 2.90 Å
I ×2 at 0.3333 0.6667 0.7453; neighbours 3 Ti at 2.90 Å
Volume 99.3 Å³ per formula unit, formation energy −251 kJ/mol
Same arrangement of atoms: ZrS2, MgCl2, NiO2, NbS2

---

### TlI
Space group Fm-3m (No. 225), 8 atoms in the conventional cell
Cell: a = 6.917 Å
Tl ×4 at 0.5000 0.5000 0.0000; neighbours 6 I at 3.46 Å
I ×4 at 0.0000 0.5000 0.0000; neighbours 6 Tl at 3.46 Å
Volume 82.7 Å³ per formula unit, formation energy −120 kJ/mol
Same arrangement of atoms: NpSe, MgCd, ThS, SrS

---

### TlI
Space group Cmcm (No. 63), 8 atoms in the conventional cell
Cell: a = 4.555 Å, b = 12.685 Å, c = 5.153 Å
Tl ×4 at 0.0000 0.1054 0.2500; neighbours 7 I at 3.28–3.82 Å
I ×4 at 0.0000 0.3640 0.2500; neighbours 7 Tl at 3.28–3.82 Å
Volume 74.4 Å³ per formula unit, formation energy −123 kJ/mol


Relaxed crystal structure (±0.7 kcal/mol per atom)

### TlI3
Space group Pnma (No. 62), 16 atoms in the conventional cell
Cell: a = 10.468 Å, b = 6.222 Å, c = 9.328 Å
Tl ×4 at 0.3365 0.2500 0.5258; neighbours 10 I at 3.52–3.90 Å
I ×4 at 0.1511 0.2500 0.8409; neighbours 1 I at 3.04 Å, 4 Tl at 3.52–3.56 Å
I ×4 at 0.3790 0.2500 0.0423; neighbours 2 I at 2.82–3.04 Å, 2 Tl at 3.85 Å
I ×4 at 0.5855 0.2500 0.2373; neighbours 1 I at 2.82 Å, 4 Tl at 3.60–3.90 Å
Volume 151.9 Å³ per formula unit, formation energy -31 kcal/mol